Relaxed crystal structures (computed, machine-learned potential, ±3 kJ/mol per atom)

CsSmI3
Space group Cmcm (No. 63), 20 atoms in the conventional cell
Cell: a = 4.773 Å, b = 15.524 Å, c = 12.289 Å
Cs ×4 at 0.0000 0.2487 0.7500
Sm ×4 at 0.0000 0.5000 0.5000
I ×8 at 0.5000 0.3613 0.5466
I ×4 at 0.5000 0.0589 0.7500
Volume 227.7 Å³ per formula unit, formation energy -893 kJ/mol

CsSnI3
Space group P4/mbm (No. 127), 10 atoms in the conventional cell
Cell: a = 8.502 Å, c = 6.222 Å
Cs ×2 at 0.5000 0.0000 0.0000
Sn ×2 at 0.0000 0.0000 0.5000
I ×4 at 0.3079 0.1921 0.5000
I ×2 at 0.0000 0.0000 0.0000
Volume 224.9 Å³ per formula unit, formation energy -504 kJ/mol

Cs2SnI6
Space group Fm-3m (No. 225), 36 atoms in the conventional cell
Cell: a = 11.518 Å
Cs ×8 at 0.7500 0.2500 0.7500
Sn ×4 at 0.0000 0.0000 0.0000
I ×24 at 0.7531 0.0000 0.0000
Volume 382.0 Å³ per formula unit, formation energy -936 kJ/mol

CsSnI3
Space group Pm-3m (No. 221), 5 atoms in the conventional cell
Cell: a = 6.112 Å
Cs ×1 at 0.0000 0.0000 0.0000
Sn ×1 at 0.5000 0.5000 0.5000
I ×3 at 0.0000 0.5000 0.5000
Volume 228.3 Å³ per formula unit, formation energy -499 kJ/mol

CsSrI3
Space group Cmcm (No. 63), 20 atoms in the conventional cell
Cell: a = 4.766 Å, b = 15.658 Å, c = 12.291 Å
Cs ×4 at 0.5000 0.2515 0.2500
Sr ×4 at 0.0000 0.5000 0.0000
I ×8 at 0.5000 0.3614 0.9539
I ×4 at 0.0000 0.4403 0.2500
Volume 229.3 Å³ per formula unit, formation energy -927 kJ/mol

Cs2TcI6
Space group Fm-3m (No. 225), 36 atoms in the conventional cell
Cell: a = 11.281 Å
Cs ×8 at 0.7500 0.7500 0.2500
Tc ×4 at 0.0000 0.0000 0.0000
I ×24 at 0.7417 0.0000 0.5000
Volume 358.9 Å³ per formula unit, formation energy -821 kJ/mol